Crystal structures (computed, ±0.05 eV/atom)

KCrF3
Space group I4/mcm (No. 140), 20 atoms in the conventional cell
Cell: a = 6.008 Å, c = 8.007 Å
K ×4 at 0.5000 0.5000 0.2500; neighbours 12 F at 2.92–3.00 Å
Cr ×4 at 0.5000 0.0000 0.5000; neighbours 6 F at 1.97–2.28 Å
F ×8 at 0.2318 0.7318 0.5000; neighbours 2 Cr at 1.97–2.28 Å, 4 K at 2.92 Å
F ×4 at 0.5000 0.0000 0.2500; neighbours 2 Cr at 2.00 Å, 4 K at 3.00 Å
Volume 72.2 Å³ per formula unit, formation energy -2.869 eV/atom
Same arrangement of atoms: RbCuCl3, RbAgF3, RbCuF3, CsAgF3

Tb3TaO7
Space group C222_1 (No. 20), 44 atoms in the conventional cell
Cell: a = 7.452 Å, b = 10.518 Å, c = 7.478 Å
Tb ×8 at 0.2332 0.7675 0.7555; neighbours 7 O at 2.21–2.48 Å
Tb ×4 at 0.4782 0.0000 0.5000; neighbours 8 O at 2.32–2.85 Å
Ta ×4 at 0.0016 0.0000 0.0000; neighbours 6 O at 1.94–2.01 Å
O ×4 at 0.5000 0.5647 0.2500; neighbours 2 Ta at 1.99 Å, 2 Tb at 2.48 Å
O ×4 at 0.5000 0.8629 0.2500; neighbours 4 Tb at 2.21–2.37 Å
O ×8 at 0.1861 0.8731 0.0378; neighbours 1 Ta at 1.94 Å, 3 Tb at 2.28–2.85 Å
O ×4 at 0.5000 0.8710 0.7500; neighbours 4 Tb at 2.27–2.32 Å
O ×8 at 0.7970 0.8771 0.0258; neighbours 1 Ta at 2.01 Å, 3 Tb at 2.28–2.43 Å
Volume 146.5 Å³ per formula unit, formation energy -3.717 eV/atom

Te
Space group Pbam (No. 55), 4 atoms in the conventional cell
Cell: a = 4.405 Å, b = 9.005 Å, c = 3.149 Å
Te ×4 at 0.2529 0.6250 0.5000; neighbours 6 Te at 3.13–3.17 Å
Volume 31.2 Å³ per formula unit, formation energy 0.069 eV/atom

CaNi2O4
Space group C2/m (No. 12), 28 atoms in the conventional cell
Cell: a = 10.412 Å, b = 6.047 Å, c = 6.085 Å, β = 125.00 °
Ca ×4 at 0.1220 0.0000 0.3533; neighbours 4 O at 2.14–2.17 Å
Ni ×4 at 0.7500 0.2500 0.0000; neighbours 6 O at 1.88–2.14 Å
Ni ×2 at 0.0000 0.5000 0.0000; neighbours 6 O at 1.88–1.90 Å
Ni ×2 at 0.0000 0.5000 0.5000; neighbours 6 O at 2.08–2.10 Å
O ×4 at 0.2799 0.0000 0.7851; neighbours 3 Ni at 1.88–2.14 Å, 1 Ca at 2.16 Å
O ×8 at 0.5266 0.2089 0.7952; neighbours 3 Ni at 1.90–2.08 Å, 1 Ca at 2.17 Å
O ×4 at 0.7414 0.0000 0.8080; neighbours 3 Ni at 1.88–2.10 Å, 1 Ca at 2.14 Å
Volume 78.5 Å³ per formula unit, formation energy -1.618 eV/atom

LiMnPO4
Space group P2_1/c (No. 14), 28 atoms in the conventional cell
Cell: a = 4.949 Å, b = 8.327 Å, c = 10.334 Å, β = 115.28 °
Li ×4 at 0.7362 0.9357 0.1144; neighbours 4 O at 1.86–2.24 Å
Mn ×4 at 0.5697 0.6505 0.9103; neighbours 5 O at 2.02–2.26 Å
P ×4 at 0.2552 0.7342 0.5611; neighbours 4 O at 1.52–1.54 Å
O ×4 at 0.9381 0.7840 0.0482; neighbours 1 P at 1.52 Å, 1 Li at 1.91 Å, 1 Mn at 2.09 Å
O ×4 at 0.3055 0.6501 0.4400; neighbours 1 P at 1.54 Å, 2 Li at 1.86–2.24 Å, 1 Mn at 2.21 Å
O ×4 at 0.4842 0.6599 0.7010; neighbours 1 P at 1.54 Å, 1 Li at 1.99 Å, 1 Mn at 2.02 Å
O ×4 at 0.6727 0.4108 0.9537; neighbours 1 P at 1.54 Å, 2 Mn at 2.06–2.26 Å
Volume 96.3 Å³ per formula unit, formation energy -2.506 eV/atom

Co2FeN2
Space group I4/mmm (No. 139), 10 atoms in the conventional cell
Cell: a = 2.787 Å, c = 11.583 Å
Fe ×2 at 0.5000 0.5000 0.5000; neighbours 2 N at 1.87 Å
Co ×4 at 0.0000 0.0000 0.6617; neighbours 5 N at 1.97–2.05 Å
N ×4 at 0.5000 0.5000 0.6617; neighbours 1 Fe at 1.87 Å, 5 Co at 1.97–2.05 Å
Volume 45.0 Å³ per formula unit, formation energy 0.212 eV/atom
Same arrangement of atoms: Mg2PdN2, NiMn2N2